# Li2CoO3 polymorphs (calculated, from a machine-learned potential, ±0.9 kcal/mol)

A) C2, 47.7 Å³ per formula unit, energy above the lowest 5.4 kcal/mol; a = 14.595 Å, b = 2.797 Å, c = 4.923 Å, β = 108.3 °
   Li (0.335, 0.994, 0.508): 6 O at 1.96–2.17 Å
   Li (0.000, 0.999, 0.500): 6 O at 2.11–2.15 Å
   Li (0.500, 0.005, 0.000): 6 O at 2.01–2.04 Å
   Co (0.163, 0.004, 0.002): 6 O at 1.77–1.95 Å
   O (0.406, 0.997, 0.226): 2 Co at 1.86–1.89 Å, 4 Li at 1.98–2.12 Å
   O (0.092, 0.997, 0.234): 1 Co at 1.77 Å, 5 Li at 1.96–2.15 Å
   O (0.245, 0.506, 0.211): 3 Co at 1.91–1.95 Å, 3 Li at 2.07–2.17 Å
B) C2/m, 47.5 Å³ per formula unit, energy above the lowest 5.5 kcal/mol; a = 12.167 Å, b = 2.799 Å, c = 5.754 Å, β = 104.2 °
   Li (0.840, 0.000, 0.159): 6 O at 2.02–2.17 Å
   Li (0.000, 0.500, 0.500): 6 O at 2.01–2.05 Å
   Li (0.000, 0.500, 0.000): 6 O at 2.02 Å
   Co (0.837, 0.000, 0.672): 6 O at 1.77–1.94 Å
   O (0.829, 0.500, 0.885): 2 Co at 1.88 Å, 4 Li at 2.02–2.09 Å
   O (0.173, 0.500, 0.561): 3 Co at 1.92–1.94 Å, 3 Li at 2.05–2.17 Å
   O (0.012, 0.000, 0.257): 1 Co at 1.77 Å, 5 Li at 2.01–2.03 Å
C) P4_2/mnm, 64.8 Å³ per formula unit, energy above the lowest 31.0 kcal/mol; a = 8.986 Å, c = 3.209 Å
   Li (0.317, 0.110, 0.500): 4 O at 1.88–2.01 Å
   Co (0.889, 0.111, 0.500): 4 O at 1.72–1.84 Å
   O (0.094, 0.094, 0.500): 2 Co at 1.84 Å, 2 Li at 2.01 Å
   O (0.699, 0.099, 0.500): 1 Co at 1.72 Å, 3 Li at 1.88–1.94 Å
D) P-1, 47.7 Å³ per formula unit, energy above the lowest 5.4 kcal/mol; a = 2.796 Å, b = 4.924 Å, c = 7.425 Å, α = 107.9 °, β = 100.7 °, γ = 90.0 °
   Li (0.340, 0.508, 0.170): 6 O at 1.96–2.16 Å
   Li (0.000, 0.500, 0.500): 6 O at 2.12–2.15 Å
   Li (0.500, 0.000, 0.500): 6 O at 2.01–2.03 Å
   Co (0.166, 0.002, 0.826): 6 O at 1.77–1.95 Å
   O (0.748, 0.211, 0.989): 3 Co at 1.91–1.95 Å, 3 Li at 2.06–2.16 Å
   O (0.410, 0.226, 0.313): 2 Co at 1.86–1.89 Å, 4 Li at 1.98–2.12 Å
   O (0.089, 0.234, 0.683): 1 Co at 1.77 Å, 5 Li at 1.96–2.15 Å
E) C2/m, 47.7 Å³ per formula unit, energy above the lowest 5.0 kcal/mol; a = 9.521 Å, b = 2.790 Å, c = 7.919 Å, β = 114.9 °
   Li (0.163, 0.500, 0.843): 6 O at 2.00–2.17 Å
   Li (0.500, 0.500, 0.500): 6 O at 1.98–2.10 Å
   Li (0.500, 0.500, 0.000): 6 O at 2.00–2.05 Å
   Co (0.332, 0.000, 0.674): 6 O at 1.77–1.95 Å
   O (0.977, 0.000, 0.737): 2 Co at 1.88 Å, 4 Li at 1.98–2.13 Å
   O (0.174, 0.500, 0.105): 1 Co at 1.77 Å, 5 Li at 2.00–2.05 Å
   O (0.319, 0.000, 0.421): 3 Co at 1.91–1.95 Å, 3 Li at 2.10–2.17 Å
F) P2_1/c, 47.8 Å³ per formula unit, energy above the lowest 4.4 kcal/mol; a = 2.802 Å, b = 8.634 Å, c = 7.910 Å, β = 90.3 °
   Li (0.758, 0.916, 0.115): 6 O at 1.99–2.18 Å
   Li (0.252, 0.741, 0.371): 6 O at 1.98–2.19 Å
   Co (0.754, 0.917, 0.631): 6 O at 1.78–1.94 Å
   O (0.744, 0.934, 0.386): 3 Co at 1.91–1.94 Å, 3 Li at 2.15–2.19 Å
   O (0.746, 0.922, 0.856): 1 Co at 1.78 Å, 5 Li at 1.98–2.05 Å
   O (0.241, 0.727, 0.121): 2 Co at 1.85–1.90 Å, 4 Li at 1.98–2.18 Å
G) P-3m1, 49.0 Å³ per formula unit, energy above the lowest 22.7 kcal/mol; a = 2.780 Å, c = 14.634 Å
   Li (0.333, 0.667, 0.328): 6 O at 2.00–2.17 Å
   Li (0.000, 0.000, 0.000): 6 O at 2.06 Å
   Li (0.000, 0.000, 0.500): 6 O at 2.08 Å
   Co (0.333, 0.667, 0.841): 6 O at 1.89–1.91 Å
   O (0.333, 0.667, 0.591): 6 Li at 2.00–2.08 Å
   O (0.667, 0.333, 0.911): 3 Co at 1.91 Å, 3 Li at 2.06 Å
   O (0.000, 0.000, 0.228): 3 Co at 1.89 Å, 3 Li at 2.17 Å
H) C2/m, 47.4 Å³ per formula unit, energy above the lowest 0.0 kcal/mol; a = 4.872 Å, b = 8.354 Å, c = 4.947 Å, β = 109.7 °
   Li (0.000, 0.500, 0.000): 6 O at 1.98–2.12 Å
   Li (0.000, 0.000, 0.500): 6 O at 2.03–2.04 Å
   Li (0.000, 0.159, 0.000): 6 O at 2.00–2.13 Å
   Co (0.000, 0.330, 0.500): 6 O at 1.83–1.90 Å
   O (0.718, 0.000, 0.726): 2 Co at 1.90 Å, 4 Li at 1.98–2.06 Å
   O (0.752, 0.681, 0.724): 2 Co at 1.83–1.90 Å, 4 Li at 2.00–2.13 Å

# Crystal structure (±0.03 eV/atom)

### Li7Co5O12
Space group P1 (No. 1), 24 atoms in the conventional cell
Cell: a = 4.848 Å, b = 4.920 Å, c = 8.399 Å, α = 89.99 °, β = 89.92 °, γ = 70.82 °
Li ×1 at 0.9999 0.4996 0.1666; neighbours 6 O at 1.98–2.08 Å
Li ×1 at 0.5000 0.4996 0.9998; neighbours 6 O at 2.06–2.09 Å
Li ×1 at 0.9973 0.5036 0.8305; neighbours 6 O at 1.96–2.13 Å
Li ×1 at 0.5050 0.5009 0.6585; neighbours 6 O at 2.03–2.15 Å
Li ×1 at 0.9937 0.5017 0.5038; neighbours 6 O at 1.95–2.17 Å
Li ×1 at 0.5013 0.4978 0.3416; neighbours 6 O at 2.03–2.13 Å
Li ×1 at 0.5040 0.0018 0.5014; neighbours 6 O at 1.99–2.06 Å
Co ×1 at 0.9990 0.0000 0.3347; neighbours 6 O at 1.89–1.93 Å
Co ×1 at 0.0047 0.9996 0.6632; neighbours 6 O at 1.83–1.94 Å
Co ×1 at 0.4997 0.9997 0.1714; neighbours 6 O at 1.83–1.93 Å
Co ×1 at 0.0008 0.9987 0.9998; neighbours 6 O at 1.90 Å
Co ×1 at 0.4998 0.0004 0.8308; neighbours 6 O at 1.87–1.93 Å
O ×1 at 0.2419 0.7799 0.1665; neighbours 3 Co at 1.90–1.93 Å, 3 Li at 2.07–2.13 Å
O ×1 at 0.7387 0.7832 0.0009; neighbours 3 Co at 1.90–1.93 Å, 3 Li at 2.08 Å
O ×1 at 0.2433 0.7788 0.8336; neighbours 3 Co at 1.90–1.94 Å, 3 Li at 2.06–2.12 Å
O ×1 at 0.7526 0.7762 0.6762; neighbours 2 Co at 1.87–1.90 Å, 4 Li at 1.96–2.09 Å
O ×1 at 0.2160 0.7740 0.5020; neighbours 2 Co at 1.83–1.89 Å, 4 Li at 1.98–2.08 Å
O ×1 at 0.7468 0.7767 0.3200; neighbours 2 Co at 1.83–1.90 Å, 4 Li at 1.98–2.14 Å
O ×1 at 0.7588 0.2186 0.1660; neighbours 3 Co at 1.90–1.92 Å, 3 Li at 2.07–2.12 Å
O ×1 at 0.2616 0.2159 0.0015; neighbours 3 Co at 1.90–1.92 Å, 3 Li at 2.08–2.13 Å
O ×1 at 0.7619 0.2166 0.8326; neighbours 3 Co at 1.91–1.93 Å, 3 Li at 2.09–2.12 Å
O ×1 at 0.2445 0.2224 0.6782; neighbours 2 Co at 1.85–1.87 Å, 4 Li at 1.97–2.15 Å
O ×1 at 0.7771 0.2313 0.5002; neighbours 2 Co at 1.89 Å, 4 Li at 1.95–2.03 Å
O ×1 at 0.2517 0.2229 0.3202; neighbours 2 Co at 1.83–1.90 Å, 4 Li at 1.98–2.17 Å
Volume 189.2 Å³ per formula unit, formation energy -1.739 eV/atom

# Crystal structures (±0.05 eV per atom)

### Li4Co5O12
Space group P1 (No. 1), 21 atoms in the conventional cell
Cell: a = 4.822 Å, b = 4.828 Å, c = 9.618 Å, α = 94.51 °, β = 95.19 °, γ = 119.89 °
Li ×1 at 0.6415 0.8284 0.9945; neighbours 6 O at 2.05–2.21 Å
Li ×1 at 0.4884 0.9974 0.5068; neighbours 6 O at 1.98–2.20 Å
Li ×1 at 0.1635 0.3441 0.5069; neighbours 6 O at 1.98–2.18 Å
Li ×1 at 0.2390 0.7481 0.7458; neighbours 6 O at 1.99–2.07 Å
Co ×1 at 0.9268 0.0822 0.7504; neighbours 6 O at 1.82–1.88 Å
Co ×1 at 0.7465 0.2549 0.2498; neighbours 6 O at 1.86–1.91 Å
Co ×1 at 0.4133 0.5833 0.2498; neighbours 6 O at 1.86–1.90 Å
Co ×1 at 0.5940 0.4170 0.7505; neighbours 6 O at 1.82–1.88 Å
Co ×1 at 0.0798 0.9167 0.2493; neighbours 6 O at 1.86–1.91 Å
O ×1 at 0.7822 0.9575 0.3530; neighbours 3 Co at 1.88–1.90 Å, 2 Li at 2.17–2.20 Å
O ×1 at 0.5777 0.7140 0.6418; neighbours 2 Co at 1.87 Å, 3 Li at 2.06–2.12 Å
O ×1 at 0.8596 0.3473 0.6386; neighbours 2 Co at 1.86–1.88 Å, 3 Li at 1.98–2.03 Å
O ×1 at 0.2981 0.4214 0.8534; neighbours 2 Co at 1.82–1.84 Å, 2 Li at 2.07–2.09 Å
O ×1 at 0.0414 0.2147 0.1504; neighbours 3 Co at 1.86–1.88 Å, 1 Li at 2.21 Å
O ×1 at 0.6603 0.1455 0.8534; neighbours 2 Co at 1.82–1.83 Å, 2 Li at 2.07–2.10 Å
O ×1 at 0.3843 0.8856 0.1494; neighbours 3 Co at 1.87–1.89 Å, 1 Li at 2.11 Å
O ×1 at 0.9226 0.7847 0.8574; neighbours 2 Co at 1.82 Å, 2 Li at 2.01–2.05 Å
O ×1 at 0.7119 0.5566 0.1492; neighbours 3 Co at 1.86–1.88 Å, 1 Li at 2.17 Å
O ×1 at 0.1225 0.6202 0.3561; neighbours 3 Co at 1.88–1.91 Å, 2 Li at 2.11 Å
O ×1 at 0.4433 0.2801 0.3547; neighbours 3 Co at 1.87–1.90 Å, 2 Li at 2.15–2.18 Å
O ×1 at 0.2251 0.0785 0.6387; neighbours 2 Co at 1.86 Å, 3 Li at 1.98–2.02 Å
Volume 191.4 Å³ per formula unit, formation energy -28.61 eV per formula unit

### Ba5Sb3
Space group P6_3/mcm (No. 193), 16 atoms in the conventional cell
Cell: a = 10.001 Å, c = 7.692 Å
Ba ×6 at 0.0000 0.2572 0.7500; neighbours 5 Sb at 3.43–4.07 Å, 10 Ba at 4.23–4.63 Å
Ba ×4 at 0.3333 0.6667 0.5000; neighbours 6 Sb at 3.64 Å, 8 Ba at 3.85–4.23 Å
Sb ×6 at 0.6101 0.0000 0.7500; neighbours 9 Ba at 3.43–4.07 Å
Volume 333.2 Å³ per formula unit, formation energy -9.54 eV per formula unit

### Fe7O3F9
Space group P1 (No. 1), 19 atoms in the conventional cell
Cell: a = 5.403 Å, b = 5.559 Å, c = 8.915 Å, α = 75.33 °, β = 89.61 °, γ = 61.63 °
Fe ×1 at 0.8005 0.4255 0.9277; neighbours 1 O at 2.00 Å, 5 F at 2.04–2.21 Å
Fe ×1 at 0.9568 0.0581 0.3333; neighbours 4 F at 1.96–2.18 Å, 2 O at 2.02–2.28 Å, 1 Fe at 2.62 Å
Fe ×1 at 0.5299 0.9386 0.1860; neighbours 1 O at 1.99 Å, 5 F at 2.06–2.18 Å
Fe ×1 at 0.6680 0.5801 0.5698; neighbours 3 O at 2.00–2.06 Å, 2 F at 2.10–2.23 Å
Fe ×1 at 0.5143 0.0682 0.8256; neighbours 1 O at 1.97 Å, 5 F at 2.07–2.20 Å
Fe ×1 at 0.0452 0.9483 0.6819; neighbours 2 O at 1.97–2.02 Å, 3 F at 2.00–2.21 Å
Fe ×1 at 0.2125 0.5001 0.4148; neighbours 2 O at 1.90–1.98 Å, 4 F at 1.97–2.03 Å, 1 Fe at 2.62 Å
O ×1 at 0.8096 0.7275 0.3801; neighbours 4 Fe at 1.90–2.28 Å
O ×1 at 0.7481 0.2531 0.7667; neighbours 4 Fe at 1.97–2.05 Å
O ×1 at 0.2351 0.7621 0.5215; neighbours 4 Fe at 1.97–2.06 Å
F ×1 at 0.8083 0.7396 0.7204; neighbours 4 Fe at 2.07–2.21 Å
F ×1 at 0.7656 0.7298 0.0284; neighbours 3 Fe at 2.04–2.13 Å
F ×1 at 0.6422 0.2778 0.4562; neighbours 3 Fe at 2.03–2.23 Å
F ×1 at 0.7194 0.2121 0.1315; neighbours 3 Fe at 1.96–2.17 Å
F ×1 at 0.3714 0.7748 0.8520; neighbours 3 Fe at 2.00–2.16 Å
F ×1 at 0.2731 0.7462 0.2297; neighbours 3 Fe at 1.99–2.18 Å
F ×1 at 0.2454 0.2078 0.9876; neighbours 3 Fe at 2.06–2.11 Å
F ×1 at 0.2230 0.2360 0.2998; neighbours 3 Fe at 1.97–2.18 Å
F ×1 at 0.2153 0.2473 0.6172; neighbours 3 Fe at 1.98–2.21 Å
Volume 225.9 Å³ per formula unit, formation energy -39.96 eV per formula unit

# LiCo3O4 polymorphs (±1.2 kcal/mol)

A) Cmmm, 70.8 Å³ per formula unit, relative energy 0.0 kcal/mol
   Li: 6 O at 2.17–2.24 Å
   Co: 6 O at 2.06–2.09 Å
   Co: 6 O at 1.94 Å
   O: 4 Co at 1.95–2.09 Å, 2 Li at 2.17 Å
   O: 5 Co at 1.94–2.06 Å, 1 Li at 2.24 Å

B) I4/mmm, 70.8 Å³ per formula unit, relative energy 10.6 kcal/mol
   Li: 6 O at 2.07–2.13 Å
   Co: 6 O at 2.06–2.08 Å
   Co: 6 O at 1.99–2.07 Å
   O: 4 Co at 2.06 Å, 2 Li at 2.07 Å
   O: 5 Co at 1.99–2.08 Å, 1 Li at 2.13 Å

# Li5CoO4 polymorphs (±1.5 kcal/mol)

a) Pbca, 93.2 Å³ per formula unit, relative energy 0.0 kcal/mol; a = 9.059 Å, b = 9.084 Å, c = 9.063 Å
   Li: 4 O at 1.89–2.10 Å
   Co: 4 O at 1.81–1.92 Å
   O: 1 Co at 1.81–1.92 Å, 5 Li at 1.89–2.10 Å

b) Aea2, 93.8 Å³ per formula unit, relative energy 4.5 kcal/mol; a = 4.654 Å, b = 8.684 Å, c = 9.284 Å
   Li: 4 O at 1.89–2.05 Å
   Co: 4 O at 1.87 Å
   O: 1 Co at 1.87 Å, 5 Li at 1.89–2.05 Å

c) Pbca, 94.0 Å³ per formula unit, relative energy 15.8 kcal/mol; a = 5.007 Å, b = 15.988 Å, c = 9.399 Å
   Li: 3 to 5 O at 1.81–2.21 Å
   Co: 4 O at 1.80–1.93 Å
   O: 1 Co at 1.80–1.93 Å, 4 to 6 Li at 1.81–2.21 Å

# Li5Co2O6 polymorphs (±8 kJ/mol)

a) Cmmm, 132.2 Å³ per formula unit, energy above the lowest 3.8 kJ/mol; a = 12.452 Å, b = 12.556 Å, c = 3.382 Å
   Li: 4 O at 1.86–2.47 Å
   Co: 4 O at 1.72–1.88 Å
   O: 1 to 2 Co at 1.72–1.88 Å, 2 to 4 Li at 1.86–2.47 Å

b) P1, 136.3 Å³ per formula unit, energy above the lowest 0.0 kJ/mol; a = 5.258 Å, b = 5.395 Å, c = 5.463 Å, α = 89.5 °, β = 61.6 °, γ = 89.2 °
   Li: 4 O at 1.86–2.21 Å
   Co: 4 O at 1.74–1.98 Å
   O: 1 to 2 Co at 1.74–1.98 Å, 2 to 4 Li at 1.86–2.21 Å